# Relaxed crystal structure (computed, ±3 kJ/mol per atom)

### K2LiVO4
Space group C2/m (No. 12), 32 atoms in the conventional cell
Cell: a = 8.288 Å, b = 7.672 Å, c = 7.458 Å, β = 90.40 °
K ×4 at 0.7020 0.0000 0.1748
K ×4 at 0.5000 0.7161 0.5000
Li ×4 at 0.5000 0.6769 0.0000
V ×4 at 0.7144 0.0000 0.7543
O ×8 at 0.3857 0.1811 0.1712
O ×4 at 0.0925 0.0000 0.1605
O ×4 at 0.2792 0.0000 0.4750
Volume 118.6 Å³ per formula unit, formation energy −1855 kJ/mol


# Relaxed crystal structures (±0.03 eV per atom)

### KLiWO4
Space group Cc (No. 9), 28 atoms in the conventional cell
Cell: a = 5.423 Å, b = 9.317 Å, c = 9.125 Å, β = 91.10 °
K ×4 at 0.0367 0.0003 0.9654; neighbours 8 O at 2.69–3.38 Å
Li ×4 at 0.5009 0.1941 0.8089; neighbours 4 O at 1.90–1.95 Å
W ×4 at 0.4966 0.1498 0.1962; neighbours 4 O at 1.78 Å
O ×4 at 0.4248 0.2003 0.0128; neighbours 1 W at 1.78 Å, 1 Li at 1.91 Å, 2 K at 2.84–2.89 Å
O ×4 at 0.8221 0.1425 0.2252; neighbours 1 W at 1.78 Å, 1 Li at 1.95 Å, 2 K at 2.80–2.97 Å
O ×4 at 0.3541 0.2732 0.3164; neighbours 1 W at 1.78 Å, 1 Li at 1.94 Å, 2 K at 2.69–3.38 Å
O ×4 at 0.3676 0.9768 0.2251; neighbours 1 W at 1.78 Å, 1 Li at 1.90 Å, 2 K at 2.87–2.95 Å
Volume 115.2 Å³ per formula unit, formation energy -16.49 eV per formula unit

### KLiWO5
Space group Pbca (No. 61), 64 atoms in the conventional cell
Cell: a = 7.174 Å, b = 12.446 Å, c = 10.771 Å
K ×8 at 0.1665 0.6295 0.8079; neighbours 8 O at 2.68–3.03 Å
Li ×8 at 0.9791 0.8291 0.5848; neighbours 4 O at 1.88–2.06 Å
W ×8 at 0.4183 0.8803 0.6187; neighbours 4 O at 1.76–1.79 Å
O ×8 at 0.1940 0.9159 0.5607; neighbours 1 W at 1.78 Å, 1 Li at 1.90 Å, 1 K at 2.79 Å
O ×8 at 0.0439 0.9971 0.8427; neighbours 1 W at 1.76 Å, 2 K at 2.68–2.76 Å
O ×8 at 0.0397 0.7981 0.9918; neighbours 1 W at 1.79 Å, 1 Li at 1.92 Å, 1 K at 3.03 Å
O ×8 at 0.3113 0.6179 0.5584; neighbours 1 Li at 2.06 Å, 2 K at 2.89–2.93 Å
O ×8 at 0.3896 0.7998 0.7547; neighbours 1 W at 1.79 Å, 1 Li at 1.88 Å, 2 K at 2.72–2.98 Å
Volume 120.2 Å³ per formula unit, formation energy -13.75 eV per formula unit